Crystal structures (computed, from a machine-learned potential, ±0.7 kcal/mol per atom)

### Sm3NbS3O4
Space group Pna2_1 (No. 33), 44 atoms in the conventional cell
Cell: a = 6.647 Å, b = 14.141 Å, c = 7.623 Å
Sm ×4 at 0.7285 0.1677 0.4949
Sm ×4 at 0.7174 0.1564 0.0062
Sm ×4 at 0.2755 0.0821 0.7502
Nb ×4 at 0.3190 0.0733 0.2635
S ×4 at 0.5000 0.2719 0.7594
S ×4 at 0.5467 0.2978 0.2401
S ×4 at 0.4719 0.5075 0.9721
O ×4 at 0.6325 0.0734 0.2619
O ×4 at 0.3803 0.1367 0.4773
O ×4 at 0.3742 0.1137 0.0307
O ×4 at 0.3584 0.9383 0.2439
Volume 179.1 Å³ per formula unit, formation energy -753 kcal/mol

### Sm2Nb2S7O30
Space group P2_1 (No. 4), 82 atoms in the conventional cell
Cell: a = 7.059 Å, b = 12.702 Å, c = 12.842 Å, β = 90.83 °
Sm ×2 at 0.6038 0.2995 0.9367
Sm ×2 at 0.5850 0.6935 0.5442
Nb ×2 at 0.9887 0.1378 0.1134
Nb ×2 at 0.9691 0.8607 0.3843
S ×2 at 0.3448 0.9969 0.2610
S ×2 at 0.8988 0.1275 0.3723
S ×2 at 0.8835 0.8800 0.1265
S ×2 at 0.3162 0.3150 0.1890
S ×2 at 0.2821 0.6722 0.3192
S ×2 at 0.6889 0.5640 0.0673
S ×2 at 0.7183 0.4347 0.4289
O ×2 at 0.8072 0.2056 0.0519
O ×2 at 0.7769 0.8076 0.4480
O ×2 at 0.4577 0.9295 0.1950
O ×2 at 0.4642 0.0606 0.3301
O ×2 at 0.2250 0.0670 0.1967
O ×2 at 0.2197 0.9313 0.3251
O ×2 at 0.0848 0.1592 0.4079
O ×2 at 0.0699 0.8489 0.0954
O ×2 at 0.7480 0.1808 0.4262
O ×2 at 0.7331 0.8277 0.0695
O ×2 at 0.8755 0.1502 0.2591
O ×2 at 0.8576 0.8578 0.2396
O ×2 at 0.1403 0.4958 0.8876
O ×2 at 0.1265 0.5122 0.6130
O ×2 at 0.4730 0.2864 0.1223
O ×2 at 0.4412 0.7127 0.3816
O ×2 at 0.5326 0.6324 0.0350
O ×2 at 0.5550 0.3730 0.4605
O ×2 at 0.3428 0.2866 0.2962
O ×2 at 0.3004 0.7064 0.2114
O ×2 at 0.6593 0.4579 0.0268
O ×2 at 0.6980 0.5455 0.4470
O ×2 at 0.3221 0.4319 0.1722
O ×2 at 0.2443 0.5634 0.3334
O ×2 at 0.7398 0.5701 0.1744
O ×2 at 0.7141 0.4077 0.3150
O ×2 at 0.1325 0.2752 0.1487
O ×2 at 0.1050 0.7328 0.3614
O ×2 at 0.8638 0.6073 0.0055
O ×2 at 0.8974 0.3948 0.4746
Volume 575.7 Å³ per formula unit, formation energy -1858 kcal/mol

### Tb2Nb2S7O30
Space group P1 (No. 1), 82 atoms in the conventional cell
Cell: a = 7.003 Å, b = 12.470 Å, c = 12.829 Å, α = 90.51 °, β = 90.89 °, γ = 90.09 °
Tb: neighbours 8 O at 2.23–2.57 Å
Nb: neighbours 6 O at 1.73–2.16 Å
S: neighbours 4 O at 1.42–1.57 Å
O: neighbours 0 to 1 Nb at 1.73–2.16 Å, 0 to 1 Tb at 2.23–2.57 Å, 0 to 1 S at 1.42–1.57 Å
Volume 560.1 Å³ per formula unit, formation energy -1864 kcal/mol

### Zn4Nb2S9O36
Space group P3c1 (No. 158), 102 atoms in the conventional cell
Cell: a = 8.358 Å, c = 22.792 Å
Nb ×2 at 0.0000 0.0000 0.9809
Nb ×2 at 0.6667 0.3333 0.3160
Zn ×2 at 0.3333 0.6667 0.3470
Zn ×2 at 0.3333 0.6667 0.6440
Zn ×2 at 0.0000 0.0000 0.6842
Zn ×2 at 0.6667 0.3333 0.0259
S ×6 at 0.6226 0.6731 0.2494
S ×6 at 0.2913 0.9947 0.5846
S ×6 at 0.9537 0.3362 0.9186
O ×6 at 0.5631 0.7474 0.2963
O ×6 at 0.1090 0.6138 0.6984
O ×6 at 0.2210 0.0600 0.6308
O ×6 at 0.8105 0.0005 0.0270
O ×6 at 0.8755 0.3508 0.9728
O ×6 at 0.4496 0.2579 0.3715
O ×6 at 0.4015 0.5087 0.3998
O ×6 at 0.2425 0.8036 0.5901
O ×6 at 0.9721 0.7887 0.7377
O ×6 at 0.0115 0.1937 0.9251
O ×6 at 0.6319 0.1171 0.0748
O ×6 at 0.6044 0.4888 0.2739
Volume 689.4 Å³ per formula unit, formation energy -2052 kcal/mol

### NbSbO4
Space group Pnna (No. 52), 24 atoms in the conventional cell
Cell: a = 5.560 Å, b = 11.793 Å, c = 4.953 Å
Nb ×4 at 0.1404 0.2500 0.2500
Sb ×4 at 0.7500 0.0000 0.3050
O ×8 at 0.8487 0.1977 0.0082
O ×8 at 0.5790 0.0950 0.5811
Volume 81.2 Å³ per formula unit, formation energy -319 kcal/mol

### NbSb3O8
Space group Pc (No. 7), 24 atoms in the conventional cell
Cell: a = 4.842 Å, b = 5.469 Å, c = 12.699 Å, β = 112.11 °
Nb ×2 at 0.0750 0.6274 0.5770
Sb ×2 at 0.5587 0.8752 0.0694
Sb ×2 at 0.3661 0.2219 0.8210
Sb ×2 at 0.7912 0.2881 0.3265
O ×2 at 0.5776 0.8958 0.9113
O ×2 at 0.7477 0.6036 0.4117
O ×2 at 0.5618 0.9299 0.2236
O ×2 at 0.3879 0.5694 0.7238
O ×2 at 0.9075 0.0968 0.1169
O ×2 at 0.8273 0.3995 0.6206
O ×2 at 0.3156 0.1703 0.0148
O ×2 at 0.2095 0.3319 0.5094
Volume 155.8 Å³ per formula unit, formation energy -537 kcal/mol


Nb3Sb3O13
Space group P1 (No. 1), 19 atoms in the conventional cell
Cell: a = 7.387 Å, b = 7.413 Å, c = 7.435 Å, α = 60.58 °, β = 60.37 °, γ = 60.47 °
Nb ×1 at 0.0084 0.4607 0.0034; neighbours 6 O at 1.79–2.19 Å
Nb ×1 at 0.9841 0.9779 0.5296; neighbours 6 O at 1.79–2.16 Å
Nb ×1 at 0.5244 0.4991 0.4823; neighbours 6 O at 1.86–2.15 Å
Sb ×1 at 0.0083 0.5023 0.4948; neighbours 6 O at 1.92–1.99 Å
Sb ×1 at 0.4357 0.0202 0.4722; neighbours 3 O at 1.93–2.05 Å
Sb ×1 at 0.4326 0.4879 0.0081; neighbours 3 O at 1.94–2.05 Å
O ×1 at 0.9571 0.4241 0.8033; neighbours 1 Nb at 1.87 Å, 1 Sb at 1.95 Å
O ×1 at 0.3316 0.8272 0.4502; neighbours 1 Sb at 2.02 Å, 2 Nb at 2.09–2.12 Å
O ×1 at 0.9536 0.8089 0.4300; neighbours 1 Nb at 1.88 Å, 1 Sb at 1.94 Å
O ×1 at 0.3316 0.4522 0.8230; neighbours 1 Sb at 2.02 Å, 2 Nb at 2.07–2.15 Å
O ×1 at 0.9489 0.8016 0.8081; neighbours 2 Nb at 1.79–2.15 Å
O ×1 at 0.3219 0.4431 0.4359; neighbours 1 Nb at 1.95 Å, 1 Sb at 1.98 Å
O ×1 at 0.1016 0.5494 0.1788; neighbours 2 Sb at 1.99–2.05 Å, 1 Nb at 2.19 Å
O ×1 at 0.6968 0.1976 0.5610; neighbours 2 Nb at 1.90–1.92 Å
O ×1 at 0.1025 0.1841 0.5432; neighbours 2 Sb at 1.99–2.05 Å, 1 Nb at 2.16 Å
O ×1 at 0.7014 0.5593 0.1894; neighbours 2 Nb at 1.86–1.96 Å
O ×1 at 0.0611 0.1878 0.1923; neighbours 2 Nb at 1.79–2.16 Å
O ×1 at 0.7007 0.5667 0.5587; neighbours 1 Sb at 1.92 Å, 1 Nb at 1.98 Å
O ×1 at 0.5226 0.1750 0.1608; neighbours 2 Sb at 1.93 Å
Volume 290.9 Å³ per formula unit, formation energy -979 kcal/mol

---

Nb2SbO6
Space group P-1 (No. 2), 18 atoms in the conventional cell
Cell: a = 4.965 Å, b = 5.481 Å, c = 8.716 Å, α = 90.16 °, β = 105.87 °, γ = 90.36 °
Nb ×2 at 0.9259 0.1819 0.3482; neighbours 6 O at 1.83–2.18 Å
Nb ×2 at 0.4298 0.6791 0.3423; neighbours 6 O at 1.83–2.18 Å
Sb ×2 at 0.1970 0.2514 0.9987; neighbours 4 O at 2.00–2.21 Å
O ×2 at 0.8520 0.1505 0.5590; neighbours 3 Nb at 1.98–2.18 Å
O ×2 at 0.7118 0.6535 0.5673; neighbours 3 Nb at 1.96–2.18 Å
O ×2 at 0.6992 0.4433 0.2789; neighbours 2 Nb at 1.83–2.05 Å
O ×2 at 0.5913 0.9426 0.2729; neighbours 2 Nb at 1.83–2.07 Å
O ×2 at 0.9900 0.0791 0.1356; neighbours 2 Sb at 2.01–2.21 Å, 1 Nb at 2.04 Å
O ×2 at 0.1465 0.5818 0.1319; neighbours 2 Sb at 2.00–2.20 Å, 1 Nb at 2.05 Å
Volume 114.1 Å³ per formula unit, formation energy -503 kcal/mol

---

NbSbO4
Space group Pna2_1 (No. 33), 24 atoms in the conventional cell
Cell: a = 5.531 Å, b = 4.917 Å, c = 11.781 Å
Nb ×4 at 0.6029 0.5120 0.5003; neighbours 6 O at 1.82–2.13 Å
Sb ×4 at 0.9640 0.4500 0.2516; neighbours 4 O at 2.01–2.37 Å
O ×4 at 0.8598 0.2147 0.5434; neighbours 2 Nb at 1.82–2.10 Å
O ×4 at 0.6475 0.3339 0.3392; neighbours 2 Sb at 2.01–2.11 Å, 1 Nb at 2.10 Å
O ×4 at 0.8188 0.1642 0.1501; neighbours 1 Nb at 1.96 Å, 2 Sb at 2.01–2.37 Å
O ×4 at 0.5745 0.1998 0.9406; neighbours 2 Nb at 1.86–2.13 Å
Volume 80.1 Å³ per formula unit, formation energy -319 kcal/mol

---

TiNbSbO6
Space group P-1 (No. 2), 18 atoms in the conventional cell
Cell: a = 4.832 Å, b = 5.473 Å, c = 8.567 Å, α = 90.89 °, β = 106.29 °, γ = 90.59 °
Ti ×2 at 0.9292 0.6804 0.3458; neighbours 6 O at 1.76–2.19 Å
Nb ×2 at 0.5832 0.8150 0.6514; neighbours 6 O at 1.81–2.21 Å
Sb ×2 at 0.2987 0.7447 0.0012; neighbours 4 O at 1.99–2.21 Å
O ×2 at 0.6495 0.5830 0.1376; neighbours 1 Ti at 1.97 Å, 2 Sb at 1.99–2.19 Å
O ×2 at 0.5157 0.9157 0.8647; neighbours 2 Sb at 2.01–2.21 Å, 1 Nb at 2.01 Å
O ×2 at 0.6554 0.8479 0.4370; neighbours 1 Ti at 1.95 Å, 2 Nb at 1.97–2.21 Å
O ×2 at 0.2180 0.6518 0.5615; neighbours 1 Nb at 1.92 Å, 2 Ti at 1.99–2.19 Å
O ×2 at 0.0883 0.9294 0.2750; neighbours 1 Ti at 1.76 Å, 1 Nb at 2.06 Å
O ×2 at 0.8201 0.5631 0.7264; neighbours 1 Nb at 1.81 Å, 1 Ti at 2.01 Å
Volume 108.7 Å³ per formula unit, formation energy -546 kcal/mol